# RFe5 in P6/mmm (No. 191): R = Nd, Sm, Gd, Dy and Ho (calculated, machine-learned potential, ±1.2 kcal/mol per atom)

NdFe5: a 5.129 Å; c 3.982 Å; volume per formula unit 90.7 Å³; R–Fe distance 2.96 Å; formation energy from the elements 4 kcal/mol. SmFe5: a 5.100 Å; c 3.973 Å; volume per formula unit 89.5 Å³; R–Fe distance 2.94 Å; formation energy from the elements 2 kcal/mol. GdFe5: a 5.086 Å; c 3.961 Å; volume per formula unit 88.7 Å³; R–Fe distance 2.94 Å; formation energy from the elements 0 kcal/mol. DyFe5: a 5.050 Å; c 3.961 Å; volume per formula unit 87.5 Å³; R–Fe distance 2.92 Å; formation energy from the elements -2 kcal/mol. HoFe5: a 5.038 Å; c 3.960 Å; volume per formula unit 87.0 Å³; R–Fe distance 2.91 Å; formation energy from the elements -2 kcal/mol.

# ZGa6 in P4/nbm (No. 125): Z = La, Ce, Pr, Nd and Sm (±0.05 eV per atom)

- LaGa6: a 6.021 Å, c 7.667 Å, formation energy -3.01 eV per formula unit
- CeGa6: a 5.959 Å, c 7.616 Å, formation energy -3.00 eV per formula unit
- PrGa6: a 5.953 Å, c 7.606 Å, formation energy -3.03 eV per formula unit
- NdGa6: a 5.942 Å, c 7.590 Å, formation energy -2.98 eV per formula unit
- SmGa6: a 5.922 Å, c 7.566 Å, formation energy -2.88 eV per formula unit

# TGaSi in I4_1md (No. 109): T = La, Ce, Pr, Nd and Sm (±0.05 eV/atom)

compound: LaGaSi, CeGaSi, PrGaSi, NdGaSi, SmGaSi
a (Å): 4.283, 4.216, 4.194, 4.171, 4.131
c (Å): 14.363, 14.307, 14.268, 14.227, 14.188
shortest distance from T (Å): 3.21, 3.18, 3.17, 3.16, 3.14
formation energy from the elements (eV/atom): -0.796, -0.788, -0.801, -0.791, -0.763

# XH3CSO7 in P4_1 (No. 76): X = La, Ce, Pr and Nd

compound: LaH3CSO7, CeH3CSO7, PrH3CSO7, NdH3CSO7
a (Å): 6.974, 6.944, 6.926, 6.917
c (Å): 11.740, 11.660, 11.615, 11.581
volume per formula unit (Å³): 142.8, 140.6, 139.3, 138.5
X–O distance (Å): 2.41, 2.38, 2.36, 2.35
energy of formation (eV/atom): -1.879, -1.868, -1.857, -1.858

# TH3O3 in P6_3/m (No. 176): T = Ce, Nd, Sm, Eu, Gd, Tb, Dy, Ho, Er, Yb and Lu

compound	a (Å)	c (Å)	volume per formula unit (Å³)	T–O distance (Å)	formation energy (eV/atom)
CeH3O3	6.459	3.763	68.0	2.52	-2.143
NdH3O3	6.391	3.703	65.5	2.49	-2.134
SmH3O3	6.345	3.648	63.6	2.47	-2.133
EuH3O3	6.327	3.626	62.8	2.45	-2.010
GdH3O3	6.303	3.598	61.9	2.44	-2.145
TbH3O3	6.278	3.568	60.9	2.42	-2.151
DyH3O3	6.272	3.539	60.3	2.41	-2.155
HoH3O3	6.252	3.515	59.5	2.39	-2.165
ErH3O3	6.236	3.495	58.8	2.38	-2.171
YbH3O3	6.206	3.455	57.6	2.36	-2.068
LuH3O3	6.185	3.432	56.9	2.35	-2.159

# EHSO5 in P2_1/c (No. 14): E = Ce, Pr, Nd, Sm, Eu and Gd (±5 kJ/mol per atom)

- CeHSO5: a 4.501 Å, b 12.511 Å, c 7.053 Å, β 111.5 °, E–O distance 2.41 Å, formation energy -1841 kJ/mol
- PrHSO5: a 4.478 Å, b 12.448 Å, c 7.021 Å, β 111.4 °, E–O distance 2.39 Å, formation energy -1828 kJ/mol
- NdHSO5: a 4.461 Å, b 12.393 Å, c 6.985 Å, β 111.4 °, E–O distance 2.37 Å, formation energy -1829 kJ/mol
- SmHSO5: a 4.428 Å, b 12.295 Å, c 6.936 Å, β 111.4 °, E–O distance 2.34 Å, formation energy -1825 kJ/mol
- EuHSO5: a 4.411 Å, b 12.249 Å, c 6.921 Å, β 111.3 °, E–O distance 2.33 Å, formation energy -1737 kJ/mol
- GdHSO5: a 4.394 Å, b 12.201 Å, c 6.890 Å, β 111.3 °, E–O distance 2.32 Å, formation energy -1827 kJ/mol